Crystal structures (computed, machine-learned potential, ±0.05 eV per atom)

HfBi
Space group Cmcm (No. 63), 24 atoms in the conventional cell
Cell: a = 3.793 Å, b = 10.677 Å, c = 14.196 Å
Hf ×4 at 0.5000 0.3979 0.2500; neighbours 5 Bi at 2.87–3.04 Å, 8 Hf at 3.32–4.01 Å
Hf ×8 at 0.5000 0.0719 0.1096; neighbours 7 Bi at 2.99–3.18 Å, 7 Hf at 3.32–4.01 Å
Bi ×4 at 0.0000 0.1827 0.2500; neighbours 7 Hf at 2.98–3.04 Å
Bi ×8 at 0.5000 0.3589 0.0501; neighbours 6 Hf at 2.87–3.18 Å, 3 Bi at 3.32 Å
Volume 47.9 Å³ per formula unit, formation energy -0.74 eV per formula unit

---

Hf3Bi
Space group P6_3/mmc (No. 194), 8 atoms in the conventional cell
Cell: a = 6.257 Å, c = 5.161 Å
Hf ×6 at 0.3272 0.1636 0.7500; neighbours 8 Hf at 3.07–3.19 Å, 4 Bi at 3.13–3.17 Å
Bi ×2 at 0.6667 0.3333 0.2500; neighbours 12 Hf at 3.13–3.17 Å
Volume 87.5 Å³ per formula unit, formation energy -0.39 eV per formula unit
Same arrangement of atoms: Ac3Sm, Ca3Lu, Li3Hg, Tc3Re

---

KBiHf2O6
Space group Imm2 (No. 44), 20 atoms in the conventional cell
Cell: a = 5.808 Å, b = 8.210 Å, c = 5.938 Å
K ×2 at 0.0000 0.5000 0.0094; neighbours 12 O at 2.59–3.35 Å
Hf ×4 at 0.5000 0.2390 0.0087; neighbours 6 O at 2.00–2.18 Å
Bi ×2 at 0.5000 0.5000 0.6180; neighbours 5 O at 2.19–2.34 Å
O ×8 at 0.7366 0.2838 0.7310; neighbours 2 Hf at 2.03–2.18 Å, 1 Bi at 2.34 Å, 2 K at 2.87–3.01 Å
O ×2 at 0.5000 0.5000 0.9861; neighbours 2 Hf at 2.15 Å, 1 Bi at 2.19 Å, 2 K at 2.91 Å
O ×2 at 0.0000 0.5000 0.4455; neighbours 2 Hf at 2.00 Å, 2 K at 2.59–3.35 Å
Volume 141.6 Å³ per formula unit, formation energy -28.96 eV per formula unit